Crystal structures (computed, ±5 kJ/mol per atom)

LiCaBO3
Space group Ibca (No. 73), 48 atoms in the conventional cell
Cell: a = 6.035 Å, b = 6.093 Å, c = 13.222 Å
Li ×8 at 0.7500 0.5327 0.0000; neighbours 6 O at 2.01–2.29 Å
Ca ×8 at 0.5000 0.2500 0.3197; neighbours 7 O at 2.35–2.49 Å
B ×8 at 0.0000 0.7500 0.1015; neighbours 3 O at 1.37–1.38 Å
O ×16 at 0.3593 0.6126 0.3455; neighbours 1 B at 1.38 Å, 1 Li at 2.20 Å, 3 Ca at 2.35–2.49 Å
O ×8 at 0.5000 0.2500 0.4981; neighbours 1 B at 1.37 Å, 4 Li at 2.01–2.29 Å, 1 Ca at 2.36 Å
Volume 60.8 Å³ per formula unit, formation energy -1725 kJ/mol

LiBeB
Space group P3m1 (No. 156), 12 atoms in the conventional cell
Cell: a = 3.271 Å, c = 12.557 Å
Li ×1 at 0.6667 0.3333 0.4252; neighbours 4 Be at 2.25–2.51 Å, 3 Li at 2.49 Å, 4 B at 2.63 Å
Li ×1 at 0.0000 0.0000 0.0976; neighbours 6 B at 2.40 Å, 1 Li at 2.49 Å, 4 Be at 2.57–2.77 Å
Li ×1 at 0.0000 0.0000 0.2955; neighbours 6 B at 2.14 Å, 4 Li at 2.49 Å
Li ×1 at 0.3333 0.6667 0.7513; neighbours 8 Be at 2.32–2.64 Å
Be ×1 at 0.3333 0.6667 0.5568; neighbours 3 B at 1.90 Å, 3 Be at 1.98 Å, 4 Li at 2.44–2.51 Å
Be ×1 at 0.0000 0.0000 0.8932; neighbours 3 B at 1.90 Å, 3 Be at 1.96 Å, 4 Li at 2.57–2.60 Å
Be ×1 at 0.3333 0.6667 0.9358; neighbours 3 B at 1.93 Å, 3 Be at 1.96 Å, 4 Li at 2.32–2.77 Å
Be ×1 at 0.6667 0.3333 0.6041; neighbours 3 B at 1.93 Å, 3 Be at 1.98 Å, 4 Li at 2.25–2.64 Å
B ×1 at 0.6667 0.3333 0.2158; neighbours 3 B at 1.89 Å, 7 Li at 2.14–2.63 Å
B ×1 at 0.0000 0.0000 0.5723; neighbours 6 Be at 1.90–1.93 Å, 3 Li at 2.64 Å
B ×1 at 0.3333 0.6667 0.2161; neighbours 3 B at 1.89 Å, 6 Li at 2.14–2.40 Å
B ×1 at 0.6667 0.3333 0.9059; neighbours 6 Be at 1.90–1.93 Å
Volume 29.1 Å³ per formula unit, formation energy -6 kJ/mol

Mn3O2F4
Space group C2 (No. 5), 36 atoms in the conventional cell
Cell: a = 9.468 Å, b = 6.377 Å, c = 7.625 Å, β = 114.80 °
Mn ×4 at 0.3475 0.0122 0.8462; neighbours 3 O at 1.86–1.93 Å, 3 F at 2.09–2.24 Å
Mn ×4 at 0.6738 0.9789 0.6733; neighbours 1 O at 1.79 Å, 5 F at 1.95–2.13 Å
Mn ×2 at 0.5000 0.5196 0.5000; neighbours 2 O at 2.06 Å, 4 F at 2.10–2.24 Å
Mn ×2 at 0.5000 0.5127 0.0000; neighbours 2 O at 1.98–2.00 Å, 4 F at 2.12 Å
O ×4 at 0.3158 0.6987 0.3160; neighbours 3 Mn at 1.79–2.06 Å
O ×2 at 0.5000 0.1985 0.0000; neighbours 3 Mn at 1.86–2.00 Å
O ×2 at 0.5000 0.8239 0.0000; neighbours 3 Mn at 1.87–1.98 Å
F ×4 at 0.6818 0.2905 0.6817; neighbours 3 Mn at 1.99–2.24 Å
F ×4 at 0.1033 0.9996 0.3054; neighbours 3 Mn at 2.05–2.12 Å
F ×4 at 0.4331 0.9927 0.6137; neighbours 3 Mn at 1.99–2.24 Å
F ×4 at 0.7628 0.0003 0.9535; neighbours 3 Mn at 1.95–2.18 Å
Volume 104.5 Å³ per formula unit, formation energy -2182 kJ/mol

Nb3Co2Si
Space group Fd-3m (No. 227), 96 atoms in the conventional cell, origin choice 2
Cell: a = 11.127 Å
Nb ×48 at 0.1250 0.1250 0.8266; neighbours 4 Co at 2.67–2.73 Å, 2 Si at 2.76 Å, 8 Nb at 2.88–3.17 Å
Co ×32 at 0.9568 0.2932 0.4568; neighbours 3 Si at 2.40 Å, 3 Co at 2.57 Å, 6 Nb at 2.67–2.73 Å
Si ×16 at 0.7500 0.0000 0.7500; neighbours 6 Co at 2.40 Å, 6 Nb at 2.76 Å
Volume 86.1 Å³ per formula unit, formation energy -220 kJ/mol